Crystal structures (computed, machine-learned potential, ±3 kJ/mol per atom)

Mo13Si2Sb2O28
Space group P1 (No. 1), 45 atoms in the conventional cell
Cell: a = 5.836 Å, b = 8.455 Å, c = 12.074 Å, α = 86.49 °, β = 77.51 °, γ = 75.23 °
Si ×1 at 0.1969 0.3176 0.9996
Si ×1 at 0.8049 0.6865 0.0002
Sb ×1 at 0.8506 0.9438 0.3085
Sb ×1 at 0.1552 0.0377 0.7010
Mo ×1 at 0.8615 0.6033 0.7043
Mo ×1 at 0.6060 0.3755 0.1466
Mo ×1 at 0.3993 0.4010 0.7057
Mo ×1 at 0.1401 0.3974 0.2939
Mo ×1 at 0.3952 0.6265 0.8506
Mo ×1 at 0.2795 0.9933 0.4323
Mo ×1 at 0.2769 0.6180 0.1427
Mo ×1 at 0.9990 0.0026 0.9990
Mo ×1 at 0.4230 0.0052 0.1527
Mo ×1 at 0.7288 0.3847 0.8570
Mo ×1 at 0.6022 0.5975 0.2938
Mo ×1 at 0.5718 0.0006 0.8517
Mo ×1 at 0.7219 0.9976 0.5721
O ×1 at 0.8238 0.3720 0.2548
O ×1 at 0.1752 0.3851 0.4280
O ×1 at 0.9177 0.3527 0.9997
O ×1 at 0.2952 0.1184 0.0002
O ×1 at 0.8287 0.6003 0.5707
O ×1 at 0.1811 0.6294 0.7422
O ×1 at 0.9892 0.1080 0.5592
O ×1 at 0.9923 0.8709 0.4448
O ×1 at 0.7043 0.8856 0.0022
O ×1 at 0.2211 0.8711 0.1175
O ×1 at 0.2632 0.3783 0.1104
O ×1 at 0.9552 0.6366 0.2594
O ×1 at 0.4104 0.9079 0.5812
O ×1 at 0.6949 0.1201 0.1292
O ×1 at 0.6455 0.6179 0.1106
O ×1 at 0.0840 0.6536 0.0009
O ×1 at 0.2934 0.8837 0.8614
O ×1 at 0.8008 0.1336 0.8813
O ×1 at 0.5901 0.0794 0.4280
O ×1 at 0.2254 0.1328 0.2804
O ×1 at 0.7789 0.8652 0.7107
O ×1 at 0.3585 0.3838 0.8895
O ×1 at 0.4587 0.1371 0.7134
O ×1 at 0.5574 0.3863 0.5724
O ×1 at 0.7366 0.6273 0.8893
O ×1 at 0.5391 0.8612 0.2880
O ×1 at 0.0459 0.3693 0.7435
O ×1 at 0.4416 0.6073 0.4266
Volume 562.5 Å³ per formula unit, formation energy -7032 kJ/mol

SmMo2SbO9
Space group C2/c (No. 15), 104 atoms in the conventional cell
Cell: a = 12.961 Å, b = 14.228 Å, c = 10.791 Å, β = 123.72 °
Sm ×4 at 0.0000 0.6717 0.7500
Sm ×4 at 0.0000 0.8753 0.2500
Sb ×8 at 0.8654 0.4833 0.4642
Mo ×8 at 0.7466 0.6872 0.1968
Mo ×8 at 0.6541 0.6065 0.5282
O ×8 at 0.9156 0.2135 0.0607
O ×8 at 0.9818 0.5566 0.8992
O ×8 at 0.8112 0.5911 0.5743
O ×8 at 0.4217 0.5168 0.1001
O ×8 at 0.6390 0.4127 0.1790
O ×8 at 0.8187 0.7319 0.7429
O ×8 at 0.8617 0.8374 0.9907
O ×8 at 0.7907 0.4220 0.8019
O ×8 at 0.1215 0.2631 0.7801
Volume 206.9 Å³ per formula unit, formation energy -2895 kJ/mol